## Crystal structures (calculated, from a machine-learned potential, ±1.2 kcal/mol per atom)

### Ti3B4
Space group Immm (No. 71), 14 atoms in the conventional cell
Cell: a = 3.031 Å, b = 3.252 Å, c = 13.695 Å
Ti ×4 at 0.0000 0.0000 0.1854; neighbours 7 B at 2.32–2.50 Å, 10 Ti at 2.84–3.25 Å
Ti ×2 at 0.5000 0.0000 0.0000; neighbours 12 B at 2.39–2.43 Å, 8 Ti at 2.96–3.25 Å
B ×4 at 0.0000 0.0000 0.3681; neighbours 2 B at 1.78 Å, 7 Ti at 2.34–2.50 Å
B ×4 at 0.5000 0.0000 0.4357; neighbours 3 B at 1.76–1.78 Å, 6 Ti at 2.32–2.39 Å
Volume 67.5 Å³ per formula unit, formation energy -151 kcal/mol

---

### ErAuGe
Space group P6_3mc (No. 186), 6 atoms in the conventional cell
Cell: a = 4.895 Å, c = 5.864 Å
Er ×2 at 0.6667 0.3333 0.4700; neighbours 5 Ge at 2.83–3.01 Å, 6 Au at 2.95–3.51 Å, 6 Er at 4.07 Å
Ge ×2 at 0.3333 0.6667 0.4559; neighbours 5 Er at 2.83–3.01 Å, 3 Au at 2.93 Å
Au ×2 at 0.0000 0.0000 0.8242; neighbours 3 Ge at 2.93 Å, 2 Au at 2.93 Å, 6 Er at 2.95–3.51 Å
Volume 60.8 Å³ per formula unit, formation energy -40 kcal/mol

---

### MgGaTiS4
Space group Imma (No. 74), 28 atoms in the conventional cell
Cell: a = 7.180 Å, b = 7.243 Å, c = 10.518 Å
Mg ×4 at 0.0000 0.7500 0.8761; neighbours 4 S at 2.42 Å
Ti ×4 at 0.7500 0.2500 0.7500; neighbours 6 S at 2.48 Å
Ga ×4 at 0.0000 0.5000 0.5000; neighbours 6 S at 2.46–2.48 Å
S ×8 at 0.0000 0.0142 0.7360; neighbours 1 Mg at 2.42 Å, 2 Ti at 2.48 Å, 1 Ga at 2.48 Å
S ×8 at 0.2699 0.2500 0.9861; neighbours 1 Mg at 2.42 Å, 2 Ga at 2.46 Å, 1 Ti at 2.49 Å
Volume 136.8 Å³ per formula unit, formation energy -205 kcal/mol

---

### Li2FeCPO7
Space group P2_1 (No. 4), 24 atoms in the conventional cell
Cell: a = 5.000 Å, b = 6.351 Å, c = 8.204 Å, β = 96.53 °
Li ×2 at 0.6989 0.7606 0.5971; neighbours 4 O at 1.89–2.17 Å
Li ×2 at 0.2284 0.5391 0.7699; neighbours 5 O at 1.98–2.24 Å
Fe ×2 at 0.7043 0.2410 0.8288; neighbours 6 O at 1.94–2.11 Å
P ×2 at 0.7609 0.7457 0.9150; neighbours 4 O at 1.51–1.54 Å
C ×2 at 0.8374 0.2526 0.5482; neighbours 3 O at 1.25–1.30 Å
O ×2 at 0.5861 0.2366 0.5742; neighbours 1 C at 1.30 Å, 1 Li at 1.89 Å, 1 Fe at 2.11 Å
O ×2 at 0.0830 0.7282 0.5898; neighbours 1 C at 1.25 Å, 2 Li at 1.94–1.98 Å
O ×2 at 0.0001 0.2890 0.6796; neighbours 1 C at 1.30 Å, 1 Li at 2.04 Å, 1 Fe at 2.05 Å
O ×2 at 0.7049 0.9362 0.8016; neighbours 1 P at 1.53 Å, 1 Fe at 1.95 Å, 1 Li at 2.01 Å
O ×2 at 0.6495 0.5613 0.8059; neighbours 1 P at 1.54 Å, 1 Fe at 2.06 Å, 2 Li at 2.10–2.17 Å
O ×2 at 0.3732 0.2667 0.9293; neighbours 1 P at 1.51 Å, 1 Fe at 1.94 Å, 1 Li at 2.24 Å
O ×2 at 0.0662 0.7151 0.9602; neighbours 1 P at 1.54 Å, 1 Fe at 1.97 Å, 1 Li at 2.15 Å
Volume 129.4 Å³ per formula unit, formation energy -598 kcal/mol

---

### Na2ZrGeO5
Space group P2_1/c (No. 14), 72 atoms in the conventional cell
Cell: a = 14.081 Å, b = 5.527 Å, c = 13.823 Å, β = 119.11 °
Na ×4 at 0.6785 0.2472 0.8499; neighbours 7 O at 2.35–2.90 Å
Na ×4 at 0.8206 0.7312 0.6714; neighbours 6 O at 2.35–2.77 Å
Na ×4 at 0.4217 0.2304 0.0694; neighbours 6 O at 2.34–2.84 Å
Na ×4 at 0.0772 0.7311 0.1497; neighbours 6 O at 2.33–2.78 Å
Zr ×4 at 0.5635 0.7375 0.6952; neighbours 6 O at 2.00–2.18 Å
Zr ×4 at 0.0625 0.7671 0.3689; neighbours 6 O at 2.00–2.16 Å
Ge ×4 at 0.6599 0.2208 0.5928; neighbours 4 O at 1.73–1.76 Å
Ge ×4 at 0.1583 0.2138 0.0658; neighbours 4 O at 1.73–1.76 Å
O ×4 at 0.5875 0.2985 0.4531; neighbours 1 Ge at 1.74 Å, 1 Zr at 2.13 Å, 2 Na at 2.35–2.40 Å
O ×4 at 0.2024 0.7835 0.8551; neighbours 1 Ge at 1.74 Å, 1 Zr at 2.09 Å, 2 Na at 2.50 Å
O ×4 at 0.3831 0.9029 0.8341; neighbours 1 Ge at 1.73 Å, 1 Zr at 2.11 Å, 2 Na at 2.41–2.51 Å
O ×4 at 0.2986 0.2308 0.1502; neighbours 1 Ge at 1.74 Å, 1 Zr at 2.08 Å, 3 Na at 2.48–2.90 Å
O ×4 at 0.6408 0.9125 0.6098; neighbours 1 Ge at 1.76 Å, 1 Zr at 2.18 Å, 2 Na at 2.41–2.46 Å
O ×4 at 0.0022 0.0251 0.7720; neighbours 2 Zr at 2.00–2.05 Å, 4 Na at 2.33–2.78 Å
O ×4 at 0.5045 0.4654 0.2306; neighbours 2 Zr at 2.00–2.05 Å, 4 Na at 2.34–2.84 Å
O ×4 at 0.0895 0.3101 0.1350; neighbours 1 Ge at 1.74 Å, 1 Zr at 2.13 Å, 2 Na at 2.35 Å
O ×4 at 0.8697 0.4072 0.4715; neighbours 1 Ge at 1.76 Å, 1 Zr at 2.16 Å, 2 Na at 2.35–2.53 Å
O ×4 at 0.8778 0.8993 0.5478; neighbours 1 Ge at 1.73 Å, 1 Zr at 2.12 Å, 2 Na at 2.40–2.56 Å
Volume 117.5 Å³ per formula unit, formation energy -549 kcal/mol

---

### MgH6C2O6
Space group Pbca (No. 61), 60 atoms in the conventional cell
Cell: a = 7.254 Å, b = 8.645 Å, c = 8.418 Å
Mg ×4 at 0.0000 0.5000 0.5000; neighbours 6 O at 2.04–2.09 Å
H ×8 at 0.3442 0.3840 0.4827; neighbours 1 O at 0.98 Å
H ×8 at 0.4203 0.6719 0.3138; neighbours 1 C at 1.10 Å
H ×8 at 0.6478 0.0061 0.8789; neighbours 1 O at 0.97 Å
C ×8 at 0.0193 0.2405 0.7352; neighbours 1 H at 1.10 Å, 2 O at 1.25 Å
O ×8 at 0.5426 0.7831 0.6031; neighbours 1 C at 1.25 Å, 1 Mg at 2.09 Å
O ×8 at 0.2791 0.4707 0.5316; neighbours 2 H at 0.97 Å, 1 Mg at 2.06 Å
O ×8 at 0.4821 0.8980 0.2816; neighbours 1 C at 1.26 Å, 1 Mg at 2.04 Å
Volume 132.0 Å³ per formula unit, formation energy -474 kcal/mol


## Crystal structure (±0.03 eV/atom)

### Ba3SrY2Sb2O12
Space group P1 (No. 1), 20 atoms in the conventional cell
Cell: a = 5.909 Å, b = 5.912 Å, c = 10.189 Å, α = 73.17 °, β = 73.17 °, γ = 60.02 °
Ba ×1 at 0.6253 0.6248 0.1250; neighbours 12 O at 2.75–3.17 Å
Ba ×1 at 0.1253 0.1253 0.6241; neighbours 12 O at 2.79–3.13 Å
Ba ×1 at 0.3748 0.3752 0.8748; neighbours 12 O at 2.80–3.11 Å
Sr ×1 at 0.8727 0.8744 0.3787; neighbours 12 O at 2.65–3.27 Å
Y ×1 at 0.9994 0.9994 0.0019; neighbours 6 O at 2.21 Å
Y ×1 at 0.5005 0.5007 0.4980; neighbours 6 O at 2.21 Å
Sb ×1 at 0.2494 0.2495 0.2517; neighbours 6 O at 1.98 Å
Sb ×1 at 0.7506 0.7505 0.7484; neighbours 6 O at 1.98 Å
O ×1 at 0.0985 0.6029 0.1330; neighbours 1 Sb at 1.98 Å, 1 Y at 2.21 Å, 3 Ba at 2.76–3.16 Å, 1 Sr at 2.98 Å
O ×1 at 0.6095 0.1020 0.6276; neighbours 1 Sb at 1.98 Å, 1 Y at 2.21 Å, 3 Ba at 2.81–3.11 Å, 1 Sr at 2.87 Å
O ×1 at 0.8912 0.3967 0.8682; neighbours 1 Sb at 1.98 Å, 1 Y at 2.22 Å, 4 Ba at 2.82–3.10 Å
O ×1 at 0.4155 0.8987 0.3701; neighbours 1 Sb at 1.98 Å, 1 Y at 2.22 Å, 2 Sr at 2.66–3.26 Å, 2 Ba at 2.93–2.99 Å
O ×1 at 0.3124 0.4185 0.3701; neighbours 1 Sb at 1.98 Å, 1 Y at 2.22 Å, 2 Sr at 2.65–3.27 Å, 2 Ba at 2.93–2.99 Å
O ×1 at 0.8409 0.8939 0.8683; neighbours 1 Sb at 1.98 Å, 1 Y at 2.22 Å, 4 Ba at 2.80–3.11 Å
O ×1 at 0.6636 0.6070 0.6275; neighbours 1 Sb at 1.98 Å, 1 Y at 2.21 Å, 3 Ba at 2.79–3.13 Å, 1 Sr at 2.88 Å
O ×1 at 0.1685 0.0962 0.1328; neighbours 1 Sb at 1.98 Å, 1 Y at 2.21 Å, 3 Ba at 2.75–3.17 Å, 1 Sr at 2.98 Å
O ×1 at 0.8967 0.3159 0.3679; neighbours 1 Sb at 1.98 Å, 1 Y at 2.22 Å, 2 Sr at 2.65–3.27 Å, 2 Ba at 2.95 Å
O ×1 at 0.3950 0.8440 0.8663; neighbours 1 Sb at 1.98 Å, 1 Y at 2.22 Å, 4 Ba at 2.81–3.11 Å
O ×1 at 0.6055 0.1646 0.1357; neighbours 1 Sb at 1.98 Å, 1 Y at 2.21 Å, 3 Ba at 2.75–3.17 Å, 1 Sr at 2.94 Å
O ×1 at 0.1045 0.6599 0.6301; neighbours 1 Sb at 1.98 Å, 1 Y at 2.21 Å, 3 Ba at 2.80–3.12 Å, 1 Sr at 2.91 Å
Volume 290.5 Å³ per formula unit, formation energy -3.057 eV/atom